# Relaxed crystal structures (computed, from a machine-learned potential, ±0.03 eV per atom)

Li9Co5Mn2O16
Space group P1 (No. 1), 32 atoms in the conventional cell
Cell: a = 4.862 Å, b = 5.691 Å, c = 9.843 Å, α = 88.98 °, β = 80.62 °, γ = 73.33 °
Li ×1; neighbours 6 O at 1.92–2.16 Å
Li ×1; neighbours 6 O at 1.91–2.33 Å
Li ×1; neighbours 6 O at 2.03–2.14 Å
Li ×1; neighbours 6 O at 1.92–2.32 Å
Li ×1; neighbours 6 O at 2.08–2.15 Å
Li ×1; neighbours 6 O at 1.94–2.26 Å
Li ×1; neighbours 6 O at 1.93–2.34 Å
Li ×1; neighbours 6 O at 1.89–2.19 Å
Li ×1; neighbours 6 O at 2.01–2.04 Å
Mn ×1; neighbours 6 O at 1.87–1.93 Å
Mn ×1; neighbours 6 O at 1.87–1.96 Å
Co ×1; neighbours 6 O at 1.85–2.00 Å
Co ×1; neighbours 6 O at 1.87–1.99 Å
Co ×1; neighbours 6 O at 1.89–1.96 Å
Co ×1; neighbours 6 O at 1.86–1.99 Å
Co ×1; neighbours 6 O at 1.88–1.96 Å
O ×1; neighbours 2 Mn at 1.89–1.93 Å, 1 Co at 1.98 Å, 3 Li at 2.03–2.32 Å
O ×1; neighbours 1 Mn at 1.87 Å, 2 Co at 1.91–1.98 Å, 3 Li at 2.05–2.18 Å
O ×1; neighbours 2 Mn at 1.91–1.95 Å, 1 Co at 1.96 Å, 3 Li at 2.07–2.33 Å
O ×1; neighbours 2 Co at 1.85–1.91 Å, 4 Li at 2.00–2.12 Å
O ×1; neighbours 2 Co at 1.87–1.89 Å, 4 Li at 1.93–2.09 Å
O ×1; neighbours 2 Co at 1.87–1.92 Å, 4 Li at 1.89–2.10 Å
O ×1; neighbours 3 Co at 1.88–1.96 Å, 3 Li at 2.02–2.16 Å
O ×1; neighbours 1 Mn at 1.87 Å, 2 Co at 1.93–1.99 Å, 3 Li at 2.08–2.16 Å
O ×1; neighbours 2 Mn at 1.91–1.93 Å, 1 Co at 2.00 Å, 3 Li at 2.10–2.18 Å
O ×1; neighbours 1 Mn at 1.87 Å, 2 Co at 1.92–1.99 Å, 3 Li at 2.06–2.14 Å
O ×1; neighbours 2 Mn at 1.90–1.96 Å, 1 Co at 1.96 Å, 3 Li at 2.05–2.34 Å
O ×1; neighbours 2 Co at 1.87–1.92 Å, 4 Li at 1.92–2.12 Å
O ×1; neighbours 2 Co at 1.88 Å, 4 Li at 1.91–2.12 Å
O ×1; neighbours 2 Co at 1.86–1.91 Å, 4 Li at 1.96–2.08 Å
O ×1; neighbours 3 Co at 1.88–1.95 Å, 3 Li at 2.05–2.15 Å
O ×1; neighbours 1 Mn at 1.87 Å, 2 Co at 1.91–1.97 Å, 3 Li at 2.04–2.27 Å
Volume 257.3 Å³ per formula unit, formation energy -59.86 eV per formula unit

Li3CoMnO5
Space group P1 (No. 1), 20 atoms in the conventional cell
Cell: a = 4.854 Å, b = 5.714 Å, c = 6.357 Å, α = 104.11 °, β = 97.09 °, γ = 106.71 °
Li ×1; neighbours 6 O at 1.98–2.15 Å
Li ×1; neighbours 6 O at 1.98–2.16 Å
Li ×1; neighbours 6 O at 2.02–2.19 Å
Li ×1; neighbours 6 O at 2.07–2.15 Å
Li ×1; neighbours 6 O at 2.02–2.13 Å
Li ×1; neighbours 6 O at 2.01–2.04 Å
Mn ×1; neighbours 6 O at 1.85–1.96 Å
Mn ×1; neighbours 6 O at 1.84–1.98 Å
Co ×1; neighbours 6 O at 1.89–1.95 Å
Co ×1; neighbours 6 O at 1.91–1.93 Å
O ×1; neighbours 1 Co at 1.89 Å, 1 Mn at 1.90 Å, 4 Li at 2.01–2.07 Å
O ×1; neighbours 1 Mn at 1.90 Å, 2 Co at 1.92 Å, 3 Li at 2.08–2.19 Å
O ×1; neighbours 1 Mn at 1.85 Å, 1 Co at 1.92 Å, 4 Li at 2.02–2.09 Å
O ×1; neighbours 1 Co at 1.92 Å, 2 Mn at 1.96–1.98 Å, 3 Li at 2.07–2.11 Å
O ×1; neighbours 1 Mn at 1.86 Å, 1 Co at 1.91 Å, 4 Li at 1.98–2.12 Å
O ×1; neighbours 1 Co at 1.91 Å, 2 Mn at 1.96 Å, 3 Li at 2.08–2.15 Å
O ×1; neighbours 1 Mn at 1.84 Å, 1 Co at 1.92 Å, 4 Li at 2.03–2.15 Å
O ×1; neighbours 1 Mn at 1.85 Å, 1 Co at 1.91 Å, 4 Li at 1.98–2.09 Å
O ×1; neighbours 1 Mn at 1.91 Å, 2 Co at 1.93 Å, 3 Li at 2.08–2.11 Å
O ×1; neighbours 1 Mn at 1.89 Å, 1 Co at 1.90 Å, 4 Li at 2.01–2.08 Å
Volume 80.1 Å³ per formula unit, formation energy -20.12 eV per formula unit

Li9Co5Mn2O16
Space group P1 (No. 1), 32 atoms in the conventional cell
Cell: a = 2.832 Å, b = 4.959 Å, c = 18.594 Å, α = 94.18 °, β = 90.80 °, γ = 90.31 °
Li ×1; neighbours 6 O at 2.01–2.13 Å
Li ×1; neighbours 6 O at 1.87–2.33 Å
Li ×1; neighbours 6 O at 2.11–2.24 Å
Li ×1; neighbours 6 O at 1.94–2.22 Å
Li ×1; neighbours 6 O at 2.03–2.16 Å
Li ×1; neighbours 6 O at 2.04–2.16 Å
Li ×1; neighbours 6 O at 2.04–2.11 Å
Li ×1; neighbours 6 O at 2.02–2.30 Å
Li ×1; neighbours 6 O at 1.99–2.10 Å
Mn ×1; neighbours 6 O at 1.88–2.16 Å
Mn ×1; neighbours 6 O at 1.85–1.97 Å
Co ×1; neighbours 6 O at 1.82–2.04 Å
Co ×1; neighbours 6 O at 1.77–1.97 Å
Co ×1; neighbours 6 O at 1.89–1.93 Å
Co ×1; neighbours 6 O at 1.90–1.93 Å
Co ×1; neighbours 6 O at 1.90–1.95 Å
O ×1; neighbours 3 Mn at 1.90–2.16 Å, 3 Li at 2.07–2.13 Å
O ×1; neighbours 2 Mn at 1.89 Å, 3 Li at 2.01–2.33 Å, 1 Co at 2.04 Å
O ×1; neighbours 2 Co at 1.88 Å, 4 Li at 1.96–2.14 Å
O ×1; neighbours 1 Co at 1.77 Å, 5 Li at 1.94–2.24 Å
O ×1; neighbours 3 Co at 1.89–1.95 Å, 3 Li at 2.07–2.13 Å
O ×1; neighbours 3 Co at 1.90–1.93 Å, 3 Li at 2.04–2.16 Å
O ×1; neighbours 3 Co at 1.90–1.93 Å, 3 Li at 2.06–2.16 Å
O ×1; neighbours 1 Mn at 1.94 Å, 2 Co at 1.94 Å, 3 Li at 2.02–2.11 Å
O ×1; neighbours 1 Mn at 1.85 Å, 2 Co at 2.00 Å, 3 Li at 2.04–2.21 Å
O ×1; neighbours 1 Co at 1.82 Å, 5 Li at 1.87–2.11 Å
O ×1; neighbours 2 Co at 1.86–1.90 Å, 4 Li at 1.97–2.14 Å
O ×1; neighbours 3 Co at 1.90–1.97 Å, 3 Li at 2.03–2.22 Å
O ×1; neighbours 3 Co at 1.91 Å, 3 Li at 2.04–2.14 Å
O ×1; neighbours 3 Co at 1.91 Å, 3 Li at 2.07–2.16 Å
O ×1; neighbours 2 Mn at 1.88–2.12 Å, 1 Co at 1.95 Å, 3 Li at 2.04–2.11 Å
O ×1; neighbours 3 Mn at 1.95–2.00 Å, 3 Li at 2.08–2.30 Å
Volume 260.4 Å³ per formula unit, formation energy -58.66 eV per formula unit